Crystal structures (calculated, ±0.04 eV/atom)

Li4Mo3O8
Space group R3m (No. 160), 45 atoms in the conventional cell
Cell: a = 5.669 Å, c = 14.910 Å
Li ×3 at 0.3333 0.6667 0.6750; neighbours 6 O at 2.00–2.08 Å
Li ×9 at 0.4949 0.5051 0.9976; neighbours 6 O at 1.99–2.17 Å
Mo ×9 at 0.1493 0.8507 0.8321; neighbours 6 O at 1.97–2.14 Å, 2 Mo at 2.54 Å
O ×9 at 0.4922 0.5078 0.7586; neighbours 3 Li at 2.00–2.17 Å, 2 Mo at 2.02 Å
O ×3 at 0.0000 0.0000 0.7352; neighbours 3 Li at 1.99 Å, 3 Mo at 2.06 Å
O ×9 at 0.3192 0.1596 0.9164; neighbours 2 Mo at 1.97 Å, 3 Li at 2.08 Å
O ×3 at 0.3333 0.6667 0.9087; neighbours 3 Li at 2.07 Å, 3 Mo at 2.14 Å
Volume 138.3 Å³ per formula unit, formation energy -2.197 eV/atom

---

PbC2N4S2Br2
Space group P2_1 (No. 4), 22 atoms in the conventional cell
Cell: a = 3.922 Å, b = 18.483 Å, c = 6.900 Å, β = 104.70 °
Pb ×2 at 0.0421 0.3260 0.1551; neighbours 1 N at 2.69 Å, 4 Br at 2.70–3.25 Å, 1 S at 2.76 Å
C ×2 at 0.2532 0.0949 0.2055; neighbours 2 N at 1.17–1.33 Å
C ×2 at 0.2722 0.6747 0.2142; neighbours 2 N at 1.17–1.29 Å
S ×2 at 0.5339 0.2173 0.2773; neighbours 1 N at 1.60 Å, 1 Pb at 2.76 Å
S ×2 at 0.5063 0.5394 0.2492; neighbours 1 N at 1.56 Å
Br ×2 at 0.4984 0.3995 0.9180; neighbours 2 Pb at 2.70–3.03 Å
Br ×2 at 0.7776 0.3757 0.4630; neighbours 2 Pb at 2.75–3.25 Å
N ×2 at 0.0802 0.0480 0.2427; neighbours 1 C at 1.17 Å
N ×2 at 0.4449 0.1453 0.1441; neighbours 1 C at 1.33 Å, 1 S at 1.60 Å
N ×2 at 0.1458 0.7293 0.1452; neighbours 1 C at 1.17 Å, 1 Pb at 2.69 Å
N ×2 at 0.4098 0.6168 0.3071; neighbours 1 C at 1.29 Å, 1 S at 1.56 Å
Volume 241.9 Å³ per formula unit, formation energy 0.530 eV/atom

---

CuBi2O4
Space group I4cm (No. 108), 28 atoms in the conventional cell
Cell: a = 8.820 Å, c = 5.464 Å
Cu ×4 at 0.0000 0.0000 0.3164; neighbours 4 O at 1.92 Å
Bi ×8 at 0.1690 0.6690 0.0225; neighbours 4 O at 2.18 Å
O ×16 at 0.6864 0.6125 0.8338; neighbours 1 Cu at 1.92 Å, 2 Bi at 2.18 Å
Volume 106.3 Å³ per formula unit, formation energy -1.015 eV/atom
Same arrangement of atoms: PdBi2O4

---

Nd2ThS5
Space group Pnma (No. 62), 32 atoms in the conventional cell
Cell: a = 11.893 Å, b = 8.168 Å, c = 7.480 Å
Nd ×8 at 0.1777 0.5002 0.0204; neighbours 8 S at 2.84–3.07 Å
Th ×4 at 0.0095 0.7500 0.5772; neighbours 8 S at 2.71–3.64 Å
S ×8 at 0.8995 0.9561 0.3358; neighbours 2 Th at 2.71–2.79 Å, 2 Nd at 2.84–2.87 Å
S ×4 at 0.1872 0.7500 0.3275; neighbours 1 Th at 2.82 Å, 4 Nd at 2.97–3.07 Å
S ×4 at 0.0009 0.7500 0.9615; neighbours 1 Th at 2.88 Å, 4 Nd at 2.95 Å
S ×4 at 0.7814 0.7500 0.7005; neighbours 2 Th at 2.87–3.64 Å, 4 Nd at 2.90–2.96 Å
Volume 181.7 Å³ per formula unit, formation energy -2.384 eV/atom